Relaxed crystal structure (calculated, ±0.05 eV/atom)

Mg14LaY
Space group P-6m2 (No. 187), 16 atoms in the conventional cell
Cell: a = 6.665 Å, c = 10.312 Å
La ×1 at 0.0000 0.0000 0.5000
Y ×1 at 0.0000 0.0000 0.0000
Mg ×3 at 0.0052 0.5026 0.0000
Mg ×3 at 0.0134 0.5067 0.5000
Mg ×6 at 0.1712 0.8288 0.2464
Mg ×2 at 0.6667 0.3333 0.2540
Volume 396.6 Å³ per formula unit, formation energy -0.001 eV/atom